Relaxed crystal structures (calculated, machine-learned potential, ±5 kJ/mol per atom)

Ba6YI15
Space group P-1 (No. 2), 88 atoms in the conventional cell
Cell: a = 11.633 Å, b = 11.636 Å, c = 32.629 Å, α = 91.60 °, β = 91.57 °, γ = 90.52 °
Ba ×2; neighbours 7 I at 3.40–3.50 Å
Ba ×2; neighbours 7 I at 3.40–3.50 Å
Ba ×2; neighbours 7 I at 3.40–3.72 Å
Ba ×2; neighbours 8 I at 3.41–3.85 Å
Ba ×2; neighbours 7 I at 3.40–3.71 Å
Ba ×2; neighbours 8 I at 3.41–3.84 Å
Ba ×2; neighbours 7 I at 3.39–3.57 Å
Ba ×2; neighbours 7 I at 3.42–3.52 Å
Ba ×2; neighbours 7 I at 3.39–3.57 Å
Ba ×2; neighbours 7 I at 3.42–3.52 Å
Ba ×2; neighbours 8 I at 3.40–4.54 Å
Ba ×2; neighbours 8 I at 3.40–4.51 Å
Y ×2; neighbours 7 I at 3.06–3.21 Å
Y ×2; neighbours 7 I at 3.06–3.21 Å
I ×2; neighbours 1 Y at 3.06 Å, 2 Ba at 3.47 Å
I ×2; neighbours 1 Y at 3.06 Å, 2 Ba at 3.47 Å
I ×2; neighbours 1 Y at 3.14 Å, 3 Ba at 3.50–3.76 Å
I ×2; neighbours 3 Ba at 3.39–3.42 Å
I ×2; neighbours 1 Y at 3.14 Å, 3 Ba at 3.50–3.75 Å
I ×2; neighbours 3 Ba at 3.39–3.42 Å
I ×2; neighbours 1 Y at 3.06 Å, 3 Ba at 3.52–3.99 Å
I ×2; neighbours 3 Ba at 3.41–3.44 Å
I ×2; neighbours 1 Y at 3.06 Å, 3 Ba at 3.52–3.97 Å
I ×2; neighbours 1 Y at 3.12 Å, 3 Ba at 3.48–3.84 Å
I ×2; neighbours 3 Ba at 3.41–3.44 Å
I ×2; neighbours 1 Y at 3.21 Å, 3 Ba at 3.57–3.62 Å
I ×2; neighbours 1 Y at 3.12 Å, 3 Ba at 3.48–3.85 Å
I ×2; neighbours 3 Ba at 3.45–3.48 Å
I ×2; neighbours 3 Ba at 3.40–3.43 Å
I ×2; neighbours 1 Y at 3.06 Å, 3 Ba at 3.50–4.51 Å
I ×2; neighbours 3 Ba at 3.40–3.44 Å
I ×2; neighbours 3 Ba at 3.42–3.44 Å
I ×2; neighbours 1 Y at 3.21 Å, 3 Ba at 3.57–3.61 Å
I ×2; neighbours 3 Ba at 3.45–3.48 Å
I ×2; neighbours 3 Ba at 3.40–3.43 Å
I ×2; neighbours 1 Y at 3.06 Å, 3 Ba at 3.49–4.54 Å
I ×2; neighbours 3 Ba at 3.40–3.44 Å
I ×2; neighbours 3 Ba at 3.42–3.44 Å
I ×2; neighbours 1 Y at 3.16 Å, 3 Ba at 3.56–3.72 Å
I ×2; neighbours 3 Ba at 3.42–3.46 Å
I ×2; neighbours 3 Ba at 3.41–3.45 Å
I ×2; neighbours 1 Y at 3.16 Å, 3 Ba at 3.56–3.73 Å
I ×2; neighbours 3 Ba at 3.43–3.46 Å
I ×2; neighbours 3 Ba at 3.41–3.45 Å
Volume 1103.3 Å³ per formula unit, formation energy -4093 kJ/mol

LiCrPO4
Space group P-1 (No. 2), 28 atoms in the conventional cell
Cell: a = 6.302 Å, b = 6.303 Å, c = 8.944 Å, α = 106.27 °, β = 91.77 °, γ = 96.72 °
Li ×2; neighbours 3 O at 1.86–2.15 Å
Li ×2; neighbours 3 O at 1.94–2.00 Å
Cr ×2; neighbours 6 O at 1.64–2.14 Å
Cr ×2; neighbours 5 O at 1.86–2.01 Å
P ×2; neighbours 3 O at 1.60–1.68 Å
P ×2; neighbours 3 O at 1.52–1.55 Å, 1 P at 2.15 Å
O ×2; neighbours 1 P at 1.52 Å, 1 Cr at 2.01 Å
O ×2; neighbours 1 Cr at 1.64 Å, 1 Li at 1.94 Å
O ×2; neighbours 1 P at 1.68 Å, 2 Cr at 1.94–2.14 Å, 1 Li at 2.00 Å
O ×2; neighbours 1 P at 1.52 Å, 1 Cr at 2.01 Å
O ×2; neighbours 1 P at 1.64 Å, 2 Cr at 1.97–2.02 Å
O ×2; neighbours 2 Cr at 1.86–1.93 Å, 2 Li at 1.93–1.96 Å
O ×2; neighbours 1 P at 1.60 Å, 1 Li at 1.86 Å, 1 Cr at 1.94 Å
O ×2; neighbours 1 P at 1.55 Å, 1 Cr at 1.97 Å, 1 Li at 2.15 Å
Volume 84.5 Å³ per formula unit, formation energy -1405 kJ/mol

Sc6CdTe2
Space group Pnma (No. 62), 36 atoms in the conventional cell
Cell: a = 20.263 Å, b = 3.893 Å, c = 10.750 Å
Sc ×4; neighbours 4 Te at 2.95–2.98 Å, 12 Sc at 3.24–4.01 Å
Sc ×4; neighbours 1 Te at 2.96 Å, 12 Sc at 3.06–3.89 Å, 1 Cd at 3.25 Å
Sc ×4; neighbours 3 Cd at 2.93–3.01 Å, 2 Te at 2.96 Å, 11 Sc at 3.45–4.10 Å
Sc ×4; neighbours 4 Te at 2.92–3.15 Å, 10 Sc at 3.28–3.90 Å, 1 Cd at 3.29 Å
Sc ×4; neighbours 2 Cd at 2.92 Å, 1 Te at 2.94 Å, 11 Sc at 3.12–3.89 Å
Sc ×4; neighbours 2 Cd at 2.87 Å, 3 Te at 2.90–2.92 Å, 10 Sc at 3.29–4.10 Å
Cd ×4; neighbours 9 Sc at 2.87–3.29 Å
Te ×4; neighbours 7 Sc at 2.90–2.96 Å
Te ×4; neighbours 8 Sc at 2.92–3.15 Å
Volume 212.0 Å³ per formula unit, formation energy -586 kJ/mol

CsInI3
Space group Fm-3m (No. 225), 40 atoms in the conventional cell
Cell: a = 12.096 Å
Cs ×8; neighbours 12 I at 4.28 Å
In ×4; neighbours 6 I at 3.15 Å
In ×4; neighbours 6 I at 2.90 Å
I ×24; neighbours 2 In at 2.90–3.15 Å, 4 Cs at 4.28 Å
Volume 221.2 Å³ per formula unit, formation energy -511 kJ/mol
Same arrangement of atoms: CsInCl3, KInF3, CsTlF3, KTlCl3

La3Pt2
Space group R-3 (No. 148), 45 atoms in the conventional cell
Cell: a = 9.064 Å, c = 17.308 Å
La ×3; neighbours 6 Pt at 3.12 Å, 8 La at 3.48–3.61 Å
La ×6; neighbours 6 Pt at 2.99–3.19 Å, 10 La at 3.48–4.24 Å
La ×18; neighbours 5 Pt at 2.98–3.38 Å, 11 La at 3.61–4.24 Å
Pt ×18; neighbours 8 La at 2.98–3.38 Å, 1 Pt at 3.06 Å
Volume 136.8 Å³ per formula unit, formation energy -417 kJ/mol
Same arrangement of atoms: Ce3Rh2, Pr3Rh2, Y3Pd2, Ca3Pd2

K3NdP2S8
Space group P2_1/c (No. 14), 56 atoms in the conventional cell
Cell: a = 9.175 Å, b = 16.560 Å, c = 9.513 Å, β = 91.59 °
K ×4; neighbours 9 S at 3.18–3.80 Å
K ×4; neighbours 8 S at 3.23–3.96 Å
K ×4; neighbours 8 S at 3.16–3.65 Å
Nd ×4; neighbours 9 S at 2.83–3.70 Å
P ×4; neighbours 4 S at 2.01–2.06 Å
P ×4; neighbours 4 S at 2.00–2.07 Å
S ×4; neighbours 1 P at 2.01 Å, 5 K at 3.18–3.96 Å
S ×4; neighbours 1 P at 2.03 Å, 1 Nd at 2.89 Å, 3 K at 3.16–3.80 Å
S ×4; neighbours 1 P at 2.04 Å, 2 Nd at 3.09–3.70 Å, 3 K at 3.17–3.65 Å
S ×4; neighbours 1 P at 2.06 Å, 2 Nd at 2.91–2.97 Å, 2 K at 3.32–3.66 Å
S ×4; neighbours 1 P at 2.00 Å, 4 K at 3.16–3.24 Å
S ×4; neighbours 1 P at 2.04 Å, 1 Nd at 2.83 Å, 3 K at 3.38–3.61 Å
S ×4; neighbours 1 P at 2.04 Å, 1 Nd at 2.87 Å, 3 K at 3.23–3.38 Å
S ×4; neighbours 1 P at 2.07 Å, 2 Nd at 2.92–3.16 Å, 2 K at 3.29–3.63 Å
Volume 361.2 Å³ per formula unit, formation energy -1694 kJ/mol

LiMn4O8
Space group C2/m (No. 12), 26 atoms in the conventional cell
Cell: a = 10.077 Å, b = 5.674 Å, c = 5.860 Å, β = 124.94 °
Li ×2; neighbours 6 O at 2.03–2.16 Å
Mn ×4; neighbours 6 O at 1.88–1.92 Å
Mn ×2; neighbours 6 O at 1.90–1.93 Å
Mn ×2; neighbours 6 O at 1.94–2.13 Å
O ×8; neighbours 3 Mn at 1.90–1.94 Å, 1 Li at 2.16 Å
O ×4; neighbours 3 Mn at 1.88–2.13 Å, 1 Li at 2.03 Å
O ×4; neighbours 3 Mn at 1.92 Å
Volume 137.3 Å³ per formula unit, formation energy -2404 kJ/mol

ErNi2B2C
Space group I4/mmm (No. 139), 12 atoms in the conventional cell
Cell: a = 3.486 Å, c = 10.503 Å
Er ×2; neighbours 4 C at 2.46 Å, 8 B at 2.88 Å, 8 Ni at 3.15 Å, 4 Er at 3.49 Å
Ni ×4; neighbours 4 B at 2.09 Å, 4 Ni at 2.46 Å, 4 Er at 3.15 Å
B ×4; neighbours 1 C at 1.48 Å, 4 Ni at 2.09 Å, 4 Er at 2.88 Å
C ×2; neighbours 2 B at 1.48 Å, 4 Er at 2.46 Å
Volume 63.8 Å³ per formula unit, formation energy -314 kJ/mol
Same arrangement of atoms: SmNi2B2C, LuNi2B2C, DyNi2B2C, PrPt2B2C